## Mixtures of solids and their lowest-energy products at 0 K (computed)

Cr2Se3 + Fe: no products of lower energy found
4 Cr2S3 + 8 Eu -> 5 Cr + Cr3S4 + 8 EuS   -27.54 ± 1 eV
BaSe + Y2Se3 -> BaY2Se4   -0.53 ± 0.2 eV
CdI2 + NiI2: no products of lower energy found

## Relaxed crystal structures (±0.03 eV/atom)

CrTi2Se4
Space group C2/m (No. 12), 14 atoms in the conventional cell
Cell: a = 13.372 Å, b = 3.544 Å, c = 6.284 Å, β = 116.47 °
Ti ×4; neighbours 6 Se at 2.53–2.66 Å
Cr ×2; neighbours 6 Se at 2.54–2.56 Å
Se ×4; neighbours 3 Ti at 2.53 Å, 1 Cr at 2.54 Å
Se ×4; neighbours 2 Cr at 2.56 Å, 3 Ti at 2.64–2.66 Å
Volume 133.3 Å³ per formula unit, formation energy −1.140 eV/atom

LiVP2O8
Space group Pmc2_1 (No. 26), 24 atoms in the conventional cell
Cell: a = 5.615 Å, b = 4.770 Å, c = 9.447 Å
Li ×2; neighbours 4 O at 1.83–1.99 Å
V ×2; neighbours 6 O at 1.80–2.00 Å
P ×2; neighbours 4 O at 1.50–1.55 Å
P ×2; neighbours 4 O at 1.47–1.63 Å
O ×4; neighbours 1 P at 1.55 Å, 1 V at 1.97 Å, 1 Li at 1.99 Å
O ×2; neighbours 1 P at 1.50 Å, 1 V at 2.00 Å
O ×2; neighbours 1 P at 1.55 Å, 1 V at 1.80 Å
O ×4; neighbours 1 P at 1.63 Å, 1 V at 1.80 Å
O ×2; neighbours 1 P at 1.47 Å, 1 Li at 1.83 Å
O ×2; neighbours 1 P at 1.48 Å, 1 Li at 1.90 Å
Volume 126.5 Å³ per formula unit, formation energy −2.313 eV/atom

## Reactions of solids, 0 K

5 Cr2Se3 + Na2Se -> 2 NaCr5Se8   -0.32 ± 0.8 eV
2 GeO2 + 3 Ag2O -> Ag6Ge2O7   -0.01 ± 0.2 eV
3 LiCl + CsCl -> CsLi3Cl4   0.07 ± 0.06 eV
Na2O + 3 Fe2O3 -> 2 NaFe3O5   -1.48 ± 0.3 eV
3 WO3 + Tb2O3 -> Tb2W3O12   -1.77 ± 0.3 eV
Ga2O3 + 3 Nd2O3 -> 2 Nd3GaO6   -1.01 ± 0.3 eV

Cr2Se3 + Sb2Se3 -> 2 CrSbSe3   -0.27 ± 0.3 eV
SrSe + La2Se3 -> SrLa2Se4   -0.16 ± 0.2 eV
3 HfO2 + GeO2 -> Hf3GeO8   -0.07 ± 0.2 eV
3 Li2O + WO3 -> Li6WO6   -1.89 ± 0.2 eV

## Mixtures of solids and their lowest-energy products at 0 K

3 Cr2Se3 + Pb = 2 Cr3Se4 + PbSe   -1 ± 14 kcal/mol
LuCl3 + YbCl3: no products of lower energy found
2 AgF + Ni = 2 Ag + NiF2   -60 ± 2 kcal/mol
ZrI4 + RhI3: no products of lower energy found
TcO2 + U = Tc + UO2   -153 ± 1.8 kcal/mol
CO2 + Th = C + ThO2   -193 ± 1.8 kcal/mol
TiS2 + Er2S3: no products of lower energy found
RhI3 + Ir: no products of lower energy found
CdBr2 + PBr5: no products of lower energy found
SrF2 + Co: no products of lower energy found

## Relaxed crystal structures (±3 kJ/mol per atom)

### CuCr2Se4
Space group Fd-3m (No. 227), 56 atoms in the conventional cell, origin choice 2
Cell: a = 10.300 Å
Cr ×16 at 0.7500 0.0000 0.7500; neighbours 6 Se at 2.50 Å
Cu ×8 at 0.6250 0.6250 0.6250; neighbours 4 Se at 2.36 Å
Se ×32 at 0.0072 0.2428 0.0072; neighbours 1 Cu at 2.36 Å, 3 Cr at 2.50 Å
Volume 136.6 Å³ per formula unit, formation energy -420 kJ/mol

### SrCu3CrSe4
Space group R3m (No. 160), 27 atoms in the conventional cell
Cell: a = 8.679 Å, c = 9.131 Å
Sr ×3 at 0.3333 0.6667 0.0518; neighbours 7 Se at 2.97–3.20 Å
Cr ×3 at 0.3333 0.6667 0.6641; neighbours 4 Se at 2.39 Å
Cu ×9 at 0.4860 0.5140 0.5061; neighbours 4 Se at 2.48–2.58 Å
Se ×9 at 0.7198 0.8599 0.1209; neighbours 1 Cr at 2.39 Å, 3 Cu at 2.51–2.58 Å, 2 Sr at 2.97–3.20 Å
Se ×3 at 0.3333 0.6667 0.4021; neighbours 1 Cr at 2.39 Å, 3 Cu at 2.48 Å, 1 Sr at 3.20 Å
Volume 198.5 Å³ per formula unit, formation energy -617 kJ/mol

### Cu2Cr3TiSe8
Space group R-3m (No. 166), 42 atoms in the conventional cell
Cell: a = 7.390 Å, c = 17.610 Å
Ti ×3 at 0.6667 0.3333 0.8333; neighbours 6 Se at 2.54 Å
Cr ×9 at 0.8333 0.1667 0.6667; neighbours 6 Se at 2.51 Å
Cu ×6 at 0.6667 0.3333 0.2088; neighbours 4 Se at 2.35 Å
Se ×18 at 0.3486 0.1743 0.9199; neighbours 1 Cu at 2.36 Å, 2 Cr at 2.52 Å, 1 Ti at 2.54 Å
Se ×6 at 0.6667 0.3333 0.0752; neighbours 1 Cu at 2.35 Å, 3 Cr at 2.51 Å
Volume 277.6 Å³ per formula unit, formation energy -1015 kJ/mol

### CuCrTiSe4
Space group Imma (No. 74), 28 atoms in the conventional cell
Cell: a = 7.288 Å, b = 7.456 Å, c = 10.393 Å
Ti ×4 at 0.7500 0.2500 0.7500; neighbours 6 Se at 2.55 Å
Cr ×4 at 0.0000 0.0000 0.5000; neighbours 6 Se at 2.53 Å
Cu ×4 at 0.5000 0.2500 0.3748; neighbours 4 Se at 2.37 Å
Se ×8 at 0.5000 0.9900 0.2437; neighbours 1 Cu at 2.37 Å, 1 Cr at 2.53 Å, 2 Ti at 2.56 Å
Se ×8 at 0.2342 0.2500 0.5054; neighbours 1 Cu at 2.37 Å, 2 Cr at 2.53 Å, 1 Ti at 2.55 Å
Volume 141.2 Å³ per formula unit, formation energy -592 kJ/mol

## Cr selenides (±3 kJ/mol per atom of the compound)

compound  Se per Cr  formation energy per Cr (kJ/mol)  formation energy per Se (kJ/mol)
Cr3Se4    1.33       -159                              -119
Cr2Se3    1.50       -175                              -116
Cr5Se8    1.60       -173                              -108

5 Cr2Se3 + Se → 2 Cr5Se8: 18 ± 100 kJ/mol, or 18 per Se

## Relaxed crystal structure (±0.03 eV per atom)

### CrSe2
Space group P-3m1 (No. 164), 3 atoms in the conventional cell
Cell: a = 3.479 Å, c = 5.635 Å
Cr ×1 at 0.0000 0.0000 0.0000
Se ×2 at 0.6667 0.3333 0.7424
Volume 59.1 Å³ per formula unit, formation energy -1.64 eV per formula unit